Crystal structures (calculated, ±0.7 kcal/mol per atom)

### Na2VP2O8
Space group P4bm (No. 100), 26 atoms in the conventional cell
Cell: a = 8.236 Å, c = 4.843 Å
Na ×4 at 0.1730 0.3270 0.5160; neighbours 8 O at 2.58–2.76 Å
V ×2 at 0.5000 0.5000 0.9564; neighbours 5 O at 1.59–1.96 Å
P ×4 at 0.8709 0.3709 0.9723; neighbours 4 O at 1.49–1.61 Å
O ×2 at 0.5000 0.0000 0.8509; neighbours 2 P at 1.61 Å, 2 Na at 2.59 Å
O ×8 at 0.2133 0.0766 0.8349; neighbours 1 P at 1.52 Å, 1 V at 1.96 Å, 2 Na at 2.60–2.74 Å
O ×2 at 0.5000 0.5000 0.2852; neighbours 1 V at 1.59 Å
O ×4 at 0.1282 0.6282 0.2790; neighbours 1 P at 1.49 Å, 3 Na at 2.58–2.76 Å
Volume 164.2 Å³ per formula unit, formation energy -759 kcal/mol

### Na3V2P3O12
Space group C2/c (No. 15), 80 atoms in the conventional cell
Cell: a = 14.990 Å, b = 8.787 Å, c = 8.741 Å, β = 125.27 °
Na ×4 at 0.7500 0.7500 0.0000; neighbours 6 O at 2.38–2.49 Å
Na ×8 at 0.3217 0.4299 0.7578; neighbours 8 O at 2.37–2.84 Å
V ×8 at 0.1057 0.2546 0.5619; neighbours 6 O at 1.93–2.05 Å
P ×8 at 0.8518 0.4007 0.2394; neighbours 4 O at 1.51–1.55 Å
P ×4 at 0.0000 0.0442 0.7500; neighbours 4 O at 1.53 Å
O ×8 at 0.8423 0.5725 0.2508; neighbours 1 P at 1.52 Å, 1 V at 2.03 Å, 2 Na at 2.38–2.42 Å
O ×8 at 0.7617 0.3241 0.2485; neighbours 1 P at 1.55 Å, 1 V at 2.05 Å, 3 Na at 2.39–2.48 Å
O ×8 at 0.9238 0.1429 0.7721; neighbours 1 P at 1.53 Å, 1 V at 2.00 Å, 2 Na at 2.37–2.49 Å
O ×8 at 0.8327 0.3660 0.0506; neighbours 1 P at 1.53 Å, 1 V at 1.96 Å, 1 Na at 2.39 Å
O ×8 at 0.9586 0.3313 0.3982; neighbours 1 P at 1.51 Å, 1 V at 1.93 Å, 1 Na at 2.84 Å
O ×8 at 0.0759 0.9456 0.9231; neighbours 1 P at 1.53 Å, 1 V at 2.04 Å, 2 Na at 2.53–2.77 Å
Volume 235.0 Å³ per formula unit, formation energy -1200 kcal/mol

### Na2VP2O8
Space group P2_1/c (No. 14), 52 atoms in the conventional cell
Cell: a = 7.668 Å, b = 13.242 Å, c = 6.268 Å, β = 99.48 °
Na ×4 at 0.9725 0.1305 0.5629; neighbours 7 O at 2.27–2.94 Å
Na ×4 at 0.4294 0.7914 0.3365; neighbours 6 O at 2.31–2.84 Å
V ×4 at 0.2709 0.0745 0.2327; neighbours 6 O at 1.62–2.13 Å
P ×4 at 0.3281 0.0187 0.7515; neighbours 4 O at 1.51–1.59 Å
P ×4 at 0.1409 0.8648 0.9587; neighbours 4 O at 1.50–1.62 Å
O ×4 at 0.2135 0.7627 0.0274; neighbours 1 P at 1.50 Å, 3 Na at 2.27–2.36 Å
O ×4 at 0.2874 0.9072 0.8213; neighbours 2 P at 1.59–1.62 Å, 2 Na at 2.84–2.91 Å
O ×4 at 0.2165 0.0331 0.5287; neighbours 1 P at 1.52 Å, 1 V at 2.04 Å, 2 Na at 2.31–2.62 Å
O ×4 at 0.4763 0.9748 0.2563; neighbours 1 P at 1.51 Å, 1 V at 2.04 Å, 1 Na at 2.52 Å
O ×4 at 0.2698 0.0912 0.9131; neighbours 1 P at 1.52 Å, 1 V at 2.01 Å, 1 Na at 2.94 Å
O ×4 at 0.1350 0.5638 0.6451; neighbours 1 P at 1.51 Å, 1 V at 2.13 Å, 1 Na at 2.30 Å
O ×4 at 0.0321 0.3603 0.7000; neighbours 1 P at 1.52 Å, 1 V at 2.00 Å, 1 Na at 2.40 Å
O ×4 at 0.3896 0.3279 0.8159; neighbours 1 V at 1.62 Å, 2 Na at 2.40–2.43 Å
Volume 157.0 Å³ per formula unit, formation energy -770 kcal/mol

### Na3V2PO9
Space group P1 (No. 1), 60 atoms in the conventional cell
Cell: a = 7.023 Å, b = 9.879 Å, c = 11.790 Å, α = 79.19 °, β = 81.18 °, γ = 79.39 °
Na ×1 at 0.7076 0.7660 0.4933; neighbours 6 O at 2.34–2.75 Å
Na ×1 at 0.7266 0.4328 0.1516; neighbours 7 O at 2.35–2.96 Å
Na ×1 at 0.7051 0.0925 0.8277; neighbours 7 O at 2.33–2.90 Å
Na ×1 at 0.2962 0.8844 0.1733; neighbours 6 O at 2.35–2.61 Å
Na ×1 at 0.2885 0.5488 0.8390; neighbours 7 O at 2.33–2.94 Å
Na ×1 at 0.2936 0.2126 0.5063; neighbours 7 O at 2.34–2.92 Å
Na ×1 at 0.0942 0.1961 0.2789; neighbours 6 O at 2.29–2.39 Å
Na ×1 at 0.1040 0.8382 0.9531; neighbours 6 O at 2.26–2.49 Å
Na ×1 at 0.0926 0.5196 0.6094; neighbours 6 O at 2.29–2.38 Å
Na ×1 at 0.9071 0.4774 0.3827; neighbours 6 O at 2.28–2.36 Å
Na ×1 at 0.9065 0.1423 0.0576; neighbours 6 O at 2.29–2.36 Å
Na ×1 at 0.9129 0.8122 0.7257; neighbours 6 O at 2.29–2.37 Å
V ×1 at 0.2044 0.1714 0.7898; neighbours 4 O at 1.63–1.81 Å
V ×1 at 0.2042 0.8387 0.4526; neighbours 4 O at 1.63–1.81 Å
V ×1 at 0.3791 0.2201 0.0219; neighbours 4 O at 1.64–1.83 Å
V ×1 at 0.3925 0.8803 0.6858; neighbours 4 O at 1.64–1.81 Å
V ×1 at 0.3781 0.5474 0.3395; neighbours 4 O at 1.63–1.82 Å
V ×1 at 0.7849 0.5085 0.8752; neighbours 4 O at 1.63–1.84 Å
V ×1 at 0.7855 0.1752 0.5467; neighbours 4 O at 1.63–1.83 Å
V ×1 at 0.7893 0.8393 0.2145; neighbours 4 O at 1.63–1.84 Å
P ×1 at 0.6212 0.7887 0.9876; neighbours 4 O at 1.49–1.60 Å
P ×1 at 0.6112 0.4607 0.6483; neighbours 4 O at 1.49–1.60 Å
P ×1 at 0.6166 0.1247 0.3189; neighbours 4 O at 1.49–1.60 Å
P ×1 at 0.2009 0.5007 0.1180; neighbours 4 O at 1.49–1.59 Å
O ×1 at 0.4082 0.1888 0.3126; neighbours 1 P at 1.49 Å, 2 Na at 2.29–2.34 Å
O ×1 at 0.4148 0.8575 0.9796; neighbours 1 P at 1.49 Å, 2 Na at 2.30–2.35 Å
O ×1 at 0.4044 0.5280 0.6392; neighbours 1 P at 1.49 Å, 2 Na at 2.29–2.41 Å
O ×1 at 0.1068 0.9624 0.3566; neighbours 1 V at 1.63 Å, 2 Na at 2.31–2.53 Å
O ×1 at 0.1357 0.6057 0.0175; neighbours 1 P at 1.49 Å, 2 Na at 2.26–2.33 Å
O ×1 at 0.1099 0.2844 0.6852; neighbours 1 V at 1.63 Å, 2 Na at 2.32–2.45 Å
O ×1 at 0.6003 0.4622 0.3436; neighbours 1 V at 1.63 Å, 2 Na at 2.31–2.35 Å
O ×1 at 0.5988 0.1294 0.0226; neighbours 1 V at 1.64 Å, 2 Na at 2.29–2.38 Å
O ×1 at 0.6094 0.7861 0.6936; neighbours 1 V at 1.64 Å, 2 Na at 2.29–2.39 Å
O ×1 at 0.8744 0.7103 0.3102; neighbours 1 V at 1.63 Å, 2 Na at 2.28–2.40 Å
O ×1 at 0.8676 0.3724 0.9656; neighbours 1 V at 1.63 Å, 2 Na at 2.31–2.40 Å
O ×1 at 0.8710 0.0441 0.6408; neighbours 1 V at 1.63 Å, 2 Na at 2.31–2.42 Å
O ×1 at 0.7708 0.1948 0.2395; neighbours 1 P at 1.50 Å, 3 Na at 2.32–2.39 Å
O ×1 at 0.7782 0.8579 0.9100; neighbours 1 P at 1.50 Å, 3 Na at 2.32–2.38 Å
O ×1 at 0.7685 0.5274 0.5686; neighbours 1 P at 1.50 Å, 3 Na at 2.34–2.38 Å
O ×1 at 0.0298 0.7624 0.5362; neighbours 1 V at 1.65 Å, 3 Na at 2.37–2.39 Å
O ×1 at 0.0456 0.4298 0.1964; neighbours 1 P at 1.50 Å, 3 Na at 2.32–2.37 Å
O ×1 at 0.0322 0.0906 0.8704; neighbours 1 V at 1.65 Å, 3 Na at 2.36–2.49 Å
O ×1 at 0.2256 0.4599 0.4307; neighbours 1 V at 1.64 Å, 3 Na at 2.31–2.42 Å
O ×1 at 0.2215 0.1276 0.1028; neighbours 1 V at 1.64 Å, 3 Na at 2.30–2.38 Å
O ×1 at 0.2269 0.7962 0.7688; neighbours 1 V at 1.64 Å, 3 Na at 2.30–2.41 Å
O ×1 at 0.9728 0.9034 0.1342; neighbours 1 V at 1.63 Å, 3 Na at 2.35 Å
O ×1 at 0.9693 0.5707 0.7946; neighbours 1 V at 1.63 Å, 3 Na at 2.33–2.35 Å
O ×1 at 0.9682 0.2405 0.4666; neighbours 1 V at 1.63 Å, 3 Na at 2.34 Å
O ×1 at 0.6426 0.9661 0.3011; neighbours 1 P at 1.59 Å, 1 V at 1.83 Å, 1 Na at 2.75 Å
O ×1 at 0.6460 0.6308 0.9689; neighbours 1 P at 1.59 Å, 1 V at 1.84 Å, 1 Na at 2.68 Å
O ×1 at 0.6350 0.3014 0.6328; neighbours 1 P at 1.59 Å, 1 V at 1.83 Å, 1 Na at 2.82 Å
O ×1 at 0.3473 0.9080 0.5363; neighbours 2 V at 1.80 Å, 2 Na at 2.68–2.92 Å
O ×1 at 0.3163 0.5691 0.1917; neighbours 1 P at 1.58 Å, 1 V at 1.82 Å, 1 Na at 2.95 Å
O ×1 at 0.3241 0.2578 0.8749; neighbours 2 V at 1.79–1.81 Å, 2 Na at 2.80–2.90 Å
O ×1 at 0.3698 0.7208 0.3680; neighbours 2 V at 1.80–1.81 Å, 1 Na at 2.61 Å
O ×1 at 0.3699 0.3881 0.0679; neighbours 1 P at 1.59 Å, 1 V at 1.83 Å, 2 Na at 2.94–2.96 Å
O ×1 at 0.3914 0.0512 0.7203; neighbours 2 V at 1.81 Å, 2 Na at 2.83 Å
O ×1 at 0.6524 0.7738 0.1213; neighbours 1 P at 1.60 Å, 1 V at 1.84 Å, 1 Na at 2.57 Å
O ×1 at 0.6420 0.4500 0.7813; neighbours 1 P at 1.60 Å, 1 V at 1.83 Å, 1 Na at 2.53 Å
O ×1 at 0.6499 0.1118 0.4519; neighbours 1 P at 1.60 Å, 1 V at 1.83 Å, 1 Na at 2.55 Å
Volume 195.9 Å³ per formula unit, formation energy -848 kcal/mol

### NaV3P3O13
Space group P2_1/m (No. 11), 40 atoms in the conventional cell
Cell: a = 7.259 Å, b = 6.270 Å, c = 10.447 Å, β = 99.83 °
Na ×2 at 0.6643 0.2500 0.1921; neighbours 7 O at 2.41–2.76 Å
V ×2 at 0.3563 0.7500 0.2005; neighbours 6 O at 1.74–2.12 Å
V ×2 at 0.7770 0.7500 0.4424; neighbours 5 O at 1.88–2.01 Å
V ×2 at 0.0000 0.0000 0.0000; neighbours 6 O at 1.93–2.05 Å
P ×2 at 0.2260 0.7500 0.4806; neighbours 4 O at 1.53 Å
P ×2 at 0.7451 0.7500 0.7658; neighbours 4 O at 1.50–1.57 Å
P ×2 at 0.3134 0.2500 0.8842; neighbours 4 O at 1.53 Å
O ×2 at 0.3495 0.2500 0.7432; neighbours 1 P at 1.54 Å, 2 V at 2.00–2.12 Å
O ×4 at 0.7328 0.0541 0.4322; neighbours 1 P at 1.53 Å, 1 V at 1.93 Å, 1 Na at 2.76 Å
O ×2 at 0.8118 0.7500 0.6374; neighbours 1 P at 1.50 Å, 1 V at 2.01 Å
O ×4 at 0.2068 0.0483 0.9089; neighbours 1 P at 1.53 Å, 1 V at 1.93 Å, 1 Na at 2.41 Å
O ×2 at 0.6403 0.2500 0.6188; neighbours 1 P at 1.54 Å, 1 V at 1.88 Å
O ×2 at 0.8630 0.2500 0.8985; neighbours 3 V at 1.74–2.05 Å
O ×2 at 0.0233 0.7500 0.4078; neighbours 1 P at 1.54 Å, 1 V at 1.88 Å
O ×4 at 0.6262 0.5577 0.7896; neighbours 1 P at 1.53 Å, 1 V at 1.93 Å, 1 Na at 2.46 Å
O ×2 at 0.5154 0.2500 0.9558; neighbours 1 P at 1.53 Å, 1 V at 2.01 Å, 1 Na at 2.52 Å
O ×2 at 0.0801 0.2500 0.1219; neighbours 1 P at 1.57 Å, 2 V at 2.04 Å
Volume 234.3 Å³ per formula unit, formation energy -1186 kcal/mol

### Na3V2P3O12
Space group P2_1/c (No. 14), 80 atoms in the conventional cell
Cell: a = 8.625 Å, b = 8.907 Å, c = 14.885 Å, β = 124.43 °
Na ×4 at 0.9179 0.9656 0.8280; neighbours 7 O at 2.23–2.64 Å
Na ×4 at 0.8489 0.2947 0.7349; neighbours 6 O at 2.16–3.04 Å
Na ×4 at 0.5870 0.1969 0.3554; neighbours 8 O at 2.23–3.04 Å
V ×4 at 0.1469 0.4817 0.8979; neighbours 6 O at 1.95–2.11 Å
V ×4 at 0.6412 0.5438 0.3936; neighbours 6 O at 1.93–2.10 Å
P ×4 at 0.0240 0.7507 0.0017; neighbours 4 O at 1.52 Å
P ×4 at 0.7517 0.6270 0.6464; neighbours 4 O at 1.53 Å
P ×4 at 0.4625 0.8922 0.3488; neighbours 4 O at 1.50–1.55 Å
O ×4 at 0.1673 0.1877 0.0889; neighbours 1 P at 1.52 Å, 1 V at 1.99 Å, 1 Na at 2.23 Å
O ×4 at 0.7200 0.0836 0.6566; neighbours 1 P at 1.55 Å, 1 V at 1.96 Å, 2 Na at 2.16–2.37 Å
O ×4 at 0.9853 0.3566 0.9206; neighbours 1 P at 1.54 Å, 1 V at 1.96 Å, 2 Na at 2.38–3.03 Å
O ×4 at 0.4402 0.3948 0.3716; neighbours 1 P at 1.53 Å, 1 V at 2.06 Å, 1 Na at 2.26 Å
O ×4 at 0.1119 0.6707 0.9497; neighbours 1 P at 1.53 Å, 1 V at 1.95 Å, 1 Na at 2.59 Å
O ×4 at 0.8143 0.7927 0.6698; neighbours 1 P at 1.54 Å, 1 V at 2.08 Å, 2 Na at 2.41–2.52 Å
O ×4 at 0.7451 0.5704 0.5465; neighbours 1 P at 1.54 Å, 1 V at 1.93 Å, 1 Na at 2.58 Å
O ×4 at 0.4433 0.9904 0.2580; neighbours 1 P at 1.54 Å, 1 V at 2.00 Å, 3 Na at 2.23–3.04 Å
O ×4 at 0.4625 0.7242 0.3251; neighbours 1 P at 1.54 Å, 1 V at 2.05 Å, 2 Na at 2.31–2.48 Å
O ×4 at 0.1608 0.8766 0.0726; neighbours 1 P at 1.54 Å, 1 V at 2.10 Å, 2 Na at 2.40 Å
O ×4 at 0.6301 0.9457 0.4554; neighbours 1 P at 1.50 Å, 1 V at 1.96 Å, 1 Na at 2.59 Å
O ×4 at 0.9061 0.5321 0.7416; neighbours 1 P at 1.54 Å, 1 V at 2.11 Å, 3 Na at 2.16–3.04 Å
Volume 235.8 Å³ per formula unit, formation energy -1184 kcal/mol

### NaV3P3O12
Space group Ima2 (No. 46), 76 atoms in the conventional cell
Cell: a = 10.445 Å, b = 6.423 Å, c = 13.162 Å
Na ×4 at 0.7500 0.3466 0.0101; neighbours 8 O at 2.59–2.83 Å
V ×4 at 0.0000 0.5000 0.6137; neighbours 6 O at 2.07–2.11 Å
V ×4 at 0.7500 0.7586 0.2511; neighbours 6 O at 1.95–2.07 Å
V ×4 at 0.0000 0.0000 0.8826; neighbours 6 O at 2.01–2.03 Å
P ×4 at 0.5000 0.5000 0.8234; neighbours 4 O at 1.52–1.57 Å
P ×4 at 0.7500 0.6682 0.4970; neighbours 4 O at 1.51–1.56 Å
P ×4 at 0.5000 0.0000 0.6760; neighbours 4 O at 1.50–1.59 Å
O ×8 at 0.8882 0.5370 0.7462; neighbours 1 P at 1.57 Å, 2 V at 1.95–2.11 Å
O ×8 at 0.4701 0.6913 0.8866; neighbours 1 P at 1.52 Å, 1 V at 2.01 Å, 1 Na at 2.83 Å
O ×8 at 0.4599 0.8154 0.6145; neighbours 1 P at 1.50 Å, 1 V at 2.07 Å, 1 Na at 2.59 Å
O ×4 at 0.7500 0.6899 0.9053; neighbours 1 P at 1.51 Å, 1 V at 2.06 Å, 1 Na at 2.60 Å
O ×8 at 0.1090 0.0484 0.7574; neighbours 1 P at 1.59 Å, 2 V at 2.00–2.03 Å
O ×4 at 0.7500 0.7894 0.5956; neighbours 1 P at 1.51 Å, 1 V at 2.07 Å, 1 Na at 2.59 Å
O ×8 at 0.6326 0.5192 0.4930; neighbours 1 P at 1.56 Å, 2 V at 2.01–2.11 Å, 1 Na at 2.66 Å
Volume 220.8 Å³ per formula unit, formation energy -1136 kcal/mol

### Na5V2P3O15
Space group Cm (No. 8), 50 atoms in the conventional cell
Cell: a = 6.272 Å, b = 19.937 Å, c = 5.138 Å, β = 92.16 °
Na ×4 at 0.7000 0.5891 0.9895; neighbours 6 O at 2.28–2.75 Å
Na ×4 at 0.2428 0.7344 0.0333; neighbours 8 O at 2.32–3.02 Å
Na ×2 at 0.3082 0.5000 0.3636; neighbours 7 O at 2.21–2.95 Å
V ×4 at 0.9998 0.6505 0.5089; neighbours 5 O at 1.61–1.98 Å
P ×4 at 0.5033 0.6858 0.5099; neighbours 4 O at 1.51–1.56 Å
P ×2 at 0.3375 0.0000 0.4478; neighbours 4 O at 1.50–1.57 Å
O ×2 at 0.7676 0.0000 0.8599; neighbours 2 Na at 2.57–2.59 Å
O ×4 at 0.5208 0.6902 0.8031; neighbours 1 P at 1.51 Å, 3 Na at 2.32–2.48 Å
O ×4 at 0.0034 0.6531 0.8225; neighbours 1 V at 1.61 Å, 3 Na at 2.44–3.00 Å
O ×4 at 0.3026 0.6474 0.4111; neighbours 1 P at 1.54 Å, 1 V at 1.98 Å, 2 Na at 2.62–2.95 Å
O ×4 at 0.9962 0.7435 0.3810; neighbours 1 P at 1.56 Å, 1 V at 1.97 Å, 2 Na at 2.39–2.41 Å
O ×4 at 0.6957 0.6488 0.3993; neighbours 1 P at 1.54 Å, 1 V at 1.97 Å, 2 Na at 2.42–3.02 Å
O ×4 at 0.9910 0.5600 0.3869; neighbours 1 P at 1.57 Å, 1 V at 1.91 Å, 2 Na at 2.33–2.75 Å
O ×2 at 0.1473 0.0000 0.2586; neighbours 1 P at 1.51 Å, 3 Na at 2.21–2.28 Å
O ×2 at 0.2786 0.0000 0.7287; neighbours 1 P at 1.50 Å, 2 Na at 2.29 Å
Volume 321.0 Å³ per formula unit, formation energy -1359 kcal/mol